Relaxed crystal structures (calculated, machine-learned potential, ±0.05 eV per atom)

### BaMg14Ga
Space group P-6m2 (No. 187), 16 atoms in the conventional cell
Cell: a = 6.571 Å, c = 10.468 Å
Ba ×1 at 0.6667 0.3333 0.0000
Mg ×3 at 0.6837 0.8418 0.0000
Mg ×3 at 0.6552 0.8276 0.5000
Mg ×6 at 0.8348 0.1652 0.2700
Mg ×2 at 0.3333 0.6667 0.2392
Ga ×1 at 0.6667 0.3333 0.5000
Volume 391.4 Å³ per formula unit, formation energy 0.97 eV per formula unit

### HoCu4Ag
Space group F-43m (No. 216), 24 atoms in the conventional cell
Cell: a = 7.079 Å
Ho ×4 at 0.0000 0.0000 0.5000
Cu ×16 at 0.8760 0.1240 0.8760
Ag ×4 at 0.7500 0.7500 0.7500
Volume 88.7 Å³ per formula unit, formation energy -1.40 eV per formula unit

### Na3Sc2Ge2P5SO24
Space group P1 (No. 1), 111 atoms in the conventional cell
Cell: a = 8.449 Å, b = 8.470 Å, c = 21.564 Å, α = 90.16 °, β = 90.17 °, γ = 119.53 °
Na: neighbours 6 to 8 O at 2.19–3.01 Å
Sc: neighbours 6 O at 1.98–2.14 Å
Ge: neighbours 6 O at 1.80–2.12 Å
P: neighbours 4 O at 1.50–1.56 Å
S: neighbours 4 O at 1.45–1.49 Å
O: neighbours 0 to 1 S at 1.45–1.49 Å, 0 to 1 Ge at 1.80–2.12 Å, 0 to 1 P at 1.50–1.56 Å, 0 to 2 Na at 2.19–3.01 Å, 0 to 1 Sc at 1.98–2.14 Å
Volume 447.6 Å³ per formula unit, formation energy -95.22 eV per formula unit

### SmH12N3O15
Space group P-1 (No. 2), 62 atoms in the conventional cell
Cell: a = 7.324 Å, b = 9.187 Å, c = 11.280 Å, α = 101.80 °, β = 93.76 °, γ = 110.54 °
Sm ×2 at 0.9506 0.6627 0.7931
H ×2 at 0.7295 0.6476 0.0058
H ×2 at 0.7486 0.4788 0.9744
H ×2 at 0.2449 0.2691 0.5802
H ×2 at 0.6921 0.5944 0.5603
H ×2 at 0.7969 0.0502 0.6572
H ×2 at 0.7247 0.8759 0.7734
H ×2 at 0.2020 0.0826 0.0872
H ×2 at 0.5827 0.4383 0.6021
H ×2 at 0.3931 0.1837 0.8790
H ×2 at 0.2182 0.1964 0.8018
H ×2 at 0.4303 0.0131 0.3430
H ×2 at 0.3435 0.1967 0.4783
N ×2 at 0.2062 0.8881 0.6721
N ×2 at 0.2519 0.8086 0.0107
N ×2 at 0.0102 0.3612 0.7077
O ×2 at 0.7512 0.5685 0.9407
O ×2 at 0.6821 0.9544 0.6522
O ×2 at 0.7703 0.8341 0.8382
O ×2 at 0.7051 0.5334 0.6206
O ×2 at 0.2694 0.1991 0.8835
O ×2 at 0.3555 0.2966 0.5353
O ×2 at 0.2743 0.8266 0.7459
O ×2 at 0.0205 0.8378 0.6459
O ×2 at 0.3148 0.9926 0.6286
O ×2 at 0.2161 0.6673 0.9473
O ×2 at 0.1368 0.8750 0.9809
O ×2 at 0.3881 0.8764 0.0942
O ×2 at 0.8844 0.3706 0.7769
O ×2 at 0.1084 0.4840 0.6749
O ×2 at 0.0361 0.2333 0.6738
Volume 343.9 Å³ per formula unit, formation energy -33.26 eV per formula unit

### Li5TiAs3
Space group C2/c (No. 15), 36 atoms in the conventional cell
Cell: a = 13.377 Å, b = 6.021 Å, c = 8.430 Å, β = 108.36 °
Li ×8 at 0.3287 0.7406 0.9244
Li ×8 at 0.3294 0.7581 0.4040
Li ×4 at 0.0000 0.7312 0.7500
Ti ×4 at 0.5000 0.2625 0.2500
As ×4 at 0.5000 0.5000 0.5000
As ×8 at 0.3440 0.0294 0.1724
Volume 161.1 Å³ per formula unit, formation energy -7.33 eV per formula unit

### CaNdCr4O12
Space group P1 (No. 1), 18 atoms in the conventional cell
Cell: a = 5.535 Å, b = 5.588 Å, c = 6.989 Å, α = 90.12 °, β = 90.26 °, γ = 91.47 °
Ca ×1 at 0.4824 0.5151 0.0614
Nd ×1 at 0.9807 0.0195 0.4367
Cr ×1 at 0.9771 0.5776 0.7500
Cr ×1 at 0.9946 0.5033 0.2483
Cr ×1 at 0.4870 1.0000 0.2404
Cr ×1 at 0.5352 0.0780 0.7561
O ×1 at 0.3862 0.3211 0.7568
O ×1 at 0.7024 0.6594 0.7649
O ×1 at 0.7583 0.7408 0.2472
O ×1 at 0.2415 0.2444 0.2513
O ×1 at 0.8159 0.1618 0.7817
O ×1 at 0.1333 0.8229 0.7132
O ×1 at 0.2335 0.7414 0.2759
O ×1 at 0.7468 0.2524 0.2247
O ×1 at 0.0566 0.4947 0.9725
O ×1 at 0.9938 0.4396 0.5267
O ×1 at 0.4582 0.9396 0.9682
O ×1 at 0.5235 0.9816 0.5240
Volume 216.1 Å³ per formula unit, formation energy -39.25 eV per formula unit

* * *

Relaxed crystal structure (±0.03 eV/atom)

### Co2NiSe4
Space group C2/m (No. 12), 14 atoms in the conventional cell
Cell: a = 12.021 Å, b = 3.555 Å, c = 6.104 Å, β = 119.14 °
Co ×4; neighbours 6 Se at 2.34–2.47 Å
Ni ×2; neighbours 6 Se at 2.45–2.47 Å
Se ×4; neighbours 3 Co at 2.34–2.39 Å, 1 Ni at 2.45 Å
Se ×4; neighbours 3 Co at 2.42–2.47 Å, 2 Ni at 2.47 Å
Volume 113.9 Å³ per formula unit, formation energy -0.397 eV/atom